Crystal structures of EuEr2S4 (computed, from a machine-learned potential, ±1.1 kcal/mol)

A) I-42d, 146.2 Å³ per formula unit, energy above the lowest 11.2 kcal/mol
   Eu: 8 S at 2.86–3.05 Å
   Er: 8 S at 2.70–3.04 Å
   S: 4 Er at 2.70–3.04 Å, 2 Eu at 2.86–3.05 Å
B) Pnma, 164.5 Å³ per formula unit, energy above the lowest 0.0 kcal/mol
   Eu: 8 S at 3.04–3.27 Å
   Er: 6 S at 2.65–2.74 Å
   Er: 6 S at 2.68–2.72 Å
   S: 3 Er at 2.72–2.74 Å, 2 Eu at 3.04 Å
   S: 3 Er at 2.65–2.68 Å, 2 Eu at 3.22–3.27 Å
   S: 3 Er at 2.68–2.72 Å, 2 Eu at 3.06 Å
   S: 3 Er at 2.70–2.72 Å, 2 Eu at 3.07 Å

* * *

Crystal structures of EuGa2 (±7 meV/atom)

A) Imma, 66.0 Å³ per formula unit, relative energy 0 meV/atom
   Eu: 12 Ga at 3.12–3.41 Å, 6 Eu at 3.84–4.58 Å
   Ga: 4 Ga at 2.64–2.80 Å, 6 Eu at 3.12–3.41 Å
B) P6/mmm, 72.4 Å³ per formula unit, relative energy 46 meV/atom
   Eu: 12 Ga at 3.35 Å, 8 Eu at 4.31–4.50 Å
   Ga: 3 Ga at 2.49 Å, 6 Eu at 3.35 Å